# Relaxed crystal structure (computed, from a machine-learned potential, ±0.03 eV per atom)

Ca9PrF20
Space group P-1 (No. 2), 60 atoms in the conventional cell
Cell: a = 7.748 Å, b = 8.664 Å, c = 12.848 Å, α = 78.32 °, β = 90.00 °, γ = 77.08 °
Ca ×2 at 0.4777 0.5964 0.3505
Ca ×2 at 0.9741 0.5962 0.3514
Ca ×2 at 0.6733 0.7982 0.5485
Ca ×2 at 0.3756 0.0001 0.7499
Ca ×2 at 0.1778 0.7974 0.5507
Ca ×2 at 0.0763 0.2035 0.9489
Ca ×2 at 0.7238 0.5962 0.8503
Ca ×2 at 0.7719 0.4036 0.1485
Ca ×2 at 0.5727 0.2010 0.9519
Pr ×2 at 0.8748 0.9998 0.7502
F ×2 at 0.1908 0.7383 0.3808
F ×2 at 0.8873 0.9467 0.5676
F ×2 at 0.6116 0.0494 0.4256
F ×2 at 0.6873 0.7484 0.3768
F ×2 at 0.5369 0.3508 0.4745
F ×2 at 0.0974 0.1573 0.7751
F ×2 at 0.0378 0.3512 0.4742
F ×2 at 0.0127 0.4504 0.8243
F ×2 at 0.7856 0.3520 0.9741
F ×2 at 0.7376 0.5494 0.6755
F ×2 at 0.6530 0.8426 0.7244
F ×2 at 0.7114 0.6499 0.0254
F ×2 at 0.5744 0.1579 0.7756
F ×2 at 0.4381 0.7488 0.8766
F ×2 at 0.3637 0.0495 0.9254
F ×2 at 0.4881 0.5492 0.1749
F ×2 at 0.2376 0.5494 0.6751
F ×2 at 0.1761 0.8422 0.7247
F ×2 at 0.1393 0.9467 0.0673
F ×2 at 0.9405 0.7377 0.8811
Volume 411.1 Å³ per formula unit, formation energy -125.44 eV per formula unit